Crystal structures of MgMnSbO4 (calculated, ±5 kJ/mol)

A) Imm2, 84.6 Å³ per formula unit, relative energy 60.7 kJ/mol
   Mg: 6 O at 2.07–2.22 Å
   Mn: 5 O at 2.13–2.22 Å
   Sb: 6 O at 2.07–2.20 Å
   O: 1 Sb at 2.10 Å, 2 Mn at 2.13 Å, 2 Mg at 2.16 Å
   O: 2 Sb at 2.07 Å, 1 Mg at 2.21 Å
   O: 2 Mg at 2.07 Å, 2 Mn at 2.15 Å, 1 Sb at 2.20 Å
   O: 2 Sb at 2.15 Å, 1 Mg at 2.22 Å, 1 Mn at 2.22 Å

B) P1, 97.7 Å³ per formula unit, relative energy 38.9 kJ/mol
   Mg: 5 O at 1.97–2.10 Å
   Mn: 5 O at 1.88–2.15 Å
   Sb: 3 O at 1.92–2.11 Å
   O: 2 Mn at 1.88 Å, 1 Mg at 2.10 Å
   O: 1 Mn at 1.98 Å, 2 Mg at 2.06 Å, 1 Sb at 2.11 Å
   O: 1 Sb at 1.92 Å, 1 Mg at 1.97 Å, 1 Mn at 2.15 Å
   O: 1 Mn at 1.91 Å, 1 Sb at 1.98 Å, 1 Mg at 2.04 Å

C) P2/m, 88.8 Å³ per formula unit, relative energy 105.2 kJ/mol
   Mg: 6 O at 2.18–2.20 Å
   Mn: 6 O at 2.26–2.33 Å
   Sb: 6 O at 2.10 Å
   O: 1 Sb at 2.10 Å, 2 Mg at 2.20 Å, 2 Mn at 2.26 Å
   O: 2 Sb at 2.10 Å, 1 Mg at 2.18 Å, 1 Mn at 2.33 Å

D) Cm, 94.1 Å³ per formula unit, relative energy 0.0 kJ/mol
   Mg: 5 O at 1.92–2.09 Å
   Mn: 5 O at 1.92–2.08 Å
   Sb: 4 O at 1.96–2.15 Å
   O: 1 Mg at 1.92 Å, 1 Sb at 1.96 Å, 1 Mn at 2.08 Å
   O: 1 Mn at 1.92 Å, 2 Mg at 2.01 Å, 1 Sb at 2.06 Å
   O: 2 Mn at 1.96 Å, 1 Mg at 2.06 Å
   O: 1 Mn at 1.93 Å, 1 Mg at 2.09 Å, 2 Sb at 2.15 Å

Crystal structures of MgMnTiV4O12 (±3 kcal/mol)

A) C2, 234.0 Å³ per formula unit, relative energy 0.0 kcal/mol
   Mg: 6 O at 2.03–2.26 Å
   Ti: 6 O at 1.89–2.02 Å
   Mn: 6 O at 2.11–2.32 Å
   V: 4 to 5 O at 1.70–2.14 Å
   O: 1 to 2 V at 1.70–2.14 Å, 0 to 1 Ti at 1.89–2.02 Å, 0 to 1 Mg at 2.03–2.26 Å, 0 to 1 Mn at 2.11–2.32 Å
B) C2, 263.1 Å³ per formula unit, relative energy 26.8 kcal/mol
   Mg: 6 O at 2.06–2.16 Å
   Ti: 6 O at 1.89–2.13 Å
   Mn: 6 O at 2.05–2.28 Å
   V: 4 to 5 O at 1.70–2.08 Å
   O: 1 to 2 V at 1.70–2.08 Å, 0 to 1 Ti at 1.89–2.13 Å, 0 to 1 Mn at 2.05–2.28 Å, 0 to 1 Mg at 2.06–2.16 Å

Crystal structures of MgMnV3O8 (±8 kJ/mol)

1) P1, 196.2 Å³ per formula unit, relative energy 19.9 kJ/mol
   Mg: 4 O at 1.96–1.99 Å
   Mn: 4 O at 1.98–2.08 Å
   V: 4 O at 1.65–1.96 Å
   O: 1 to 2 V at 1.65–1.96 Å, 0 to 1 Mg at 1.96–1.99 Å, 0 to 1 Mn at 1.98–2.08 Å

2) P1, 185.1 Å³ per formula unit, relative energy 10.3 kJ/mol
   Mg: 4 O at 1.90–2.04 Å
   Mn: 5 O at 1.97–2.50 Å
   V: 4 to 5 O at 1.65–2.08 Å
   O: 1 to 3 V at 1.65–2.08 Å, 0 to 1 Mn at 1.97–2.50 Å, 0 to 1 Mg at 1.90–2.04 Å

3) P1, 199.3 Å³ per formula unit, relative energy 0.0 kJ/mol
   Mg: 4 O at 1.96 Å
   Mn: 4 O at 2.03–2.09 Å
   V: 4 O at 1.67–1.88 Å
   O: 1 to 2 V at 1.67–1.88 Å, 0 to 1 Mg at 1.96 Å, 0 to 1 Mn at 2.03–2.09 Å

Crystal structures of MgMnV4O12 (±12 kJ/mol)

a) P1, 200.4 Å³ per formula unit, relative energy 185.3 kJ/mol; a = 4.879 Å, b = 5.110 Å, c = 8.100 Å, α = 83.1 °, β = 88.9 °, γ = 88.1 °
   Mg: 6 O at 2.01–2.25 Å
   Mn: 6 O at 1.84–2.20 Å
   V: 5 to 6 O at 1.62–2.74 Å
   O: 0 to 1 Mn at 1.84–2.20 Å, 1 to 2 V at 1.62–2.74 Å, 0 to 1 Mg at 2.01–2.25 Å
b) P1, 191.0 Å³ per formula unit, relative energy 76.8 kJ/mol; a = 4.853 Å, b = 5.223 Å, c = 7.590 Å, α = 96.9 °, β = 90.9 °, γ = 90.2 °
   Mg: 6 O at 2.01–2.15 Å
   Mn: 6 O at 1.92–2.21 Å
   V: 6 O at 1.63–2.64 Å
   O: 0 to 1 Mn at 1.92–2.21 Å, 2 V at 1.63–2.64 Å, 0 to 1 Mg at 2.01–2.15 Å
c) P1, 188.8 Å³ per formula unit, relative energy 167.5 kJ/mol; a = 5.003 Å, b = 5.392 Å, c = 7.042 Å, α = 96.1 °, β = 91.2 °, γ = 90.2 °
   Mg: 6 O at 1.99–2.14 Å
   Mn: 6 O at 1.87–1.93 Å, 2 V at 2.78–2.83 Å
   V: 6 O at 1.62–2.34 Å, 0 to 1 Mn at 2.78–2.83 Å
   O: 2 V at 1.62–2.34 Å, 0 to 1 Mn at 1.87–1.93 Å, 0 to 1 Mg at 1.99–2.14 Å
d) P1, 193.0 Å³ per formula unit, relative energy 212.2 kJ/mol; a = 4.971 Å, b = 5.408 Å, c = 7.215 Å, α = 85.2 °, β = 88.0 °, γ = 87.9 °
   Mg: 6 O at 1.98–2.31 Å
   Mn: 6 O at 1.87–2.25 Å, 1 V at 2.69 Å
   V: 6 O at 1.63–2.33 Å, 0 to 1 Mn at 2.69 Å
   O: 0 to 1 Mn at 1.87–2.25 Å, 2 V at 1.63–2.33 Å, 0 to 1 Mg at 1.98–2.31 Å
e) C2, 246.5 Å³ per formula unit, relative energy 0.0 kJ/mol; a = 10.039 Å, b = 9.041 Å, c = 5.824 Å, β = 111.2 °
   Mg: 6 O at 2.06–2.12 Å
   Mn: 6 O at 2.09–2.20 Å
   V: 4 O at 1.64–1.77 Å
   O: 1 to 2 V at 1.64–1.77 Å, 0 to 1 Mg at 2.06–2.12 Å, 0 to 1 Mn at 2.09–2.20 Å
f) C2, 240.1 Å³ per formula unit, relative energy 106.9 kJ/mol; a = 10.604 Å, b = 8.370 Å, c = 5.843 Å, β = 112.2 °
   Mg: 6 O at 2.01–2.30 Å
   Mn: 6 O at 2.11–2.25 Å
   V: 4 O at 1.59–1.84 Å
   O: 1 to 2 V at 1.59–1.84 Å, 0 to 1 Mg at 2.01–2.30 Å, 0 to 1 Mn at 2.11–2.25 Å

Crystal structures of MgMnVH2P2O10 (±7 meV/atom)

1) P-1, 172.9 Å³ per formula unit, energy above the lowest 0 meV/atom; a = 5.153 Å, b = 5.351 Å, c = 7.187 Å, α = 111.3 °, β = 106.7 °, γ = 94.8 °
   Mg: 6 O at 1.99–2.11 Å
   Mn: 6 O at 1.91–2.14 Å
   V: 6 O at 1.97–2.10 Å
   P: 4 O at 1.52–1.56 Å
   H: 1 O at 0.98 Å
   O: 0 to 1 H at 0.98 Å, 0 to 1 Mn at 1.91–2.14 Å, 0 to 1 V at 1.97–2.10 Å, 0 to 1 Mg at 1.99–2.11 Å, 0 to 1 P at 1.52–1.56 Å

2) P1, 173.3 Å³ per formula unit, energy above the lowest 16 meV/atom; a = 5.139 Å, b = 5.377 Å, c = 7.206 Å, α = 111.1 °, β = 104.7 °, γ = 98.5 °
   Mg: 5 O at 1.97–2.08 Å
   Mn: 6 O at 1.84–2.20 Å
   V: 6 O at 1.94–2.11 Å
   P: 4 O at 1.52–1.56 Å
   H: 1 O at 0.97 Å
   O: 0 to 1 H at 0.97 Å, 0 to 1 Mg at 1.97–2.08 Å, 0 to 1 Mn at 1.84–2.20 Å, 0 to 1 V at 1.94–2.11 Å, 0 to 1 P at 1.52–1.56 Å

Crystal structures of MgMo2Br4O4

a) Cm, 225.0 Å³ per formula unit, relative energy 11 meV/atom; a = 16.049 Å, b = 3.776 Å, c = 7.653 Å, β = 104.0 °
   Mg: 4 O at 2.24–2.29 Å, 4 Br at 2.87 Å
   Mo: 4 O at 1.85–1.99 Å, 2 Br at 2.43–2.65 Å
   Br: 1 Mo at 2.43–2.65 Å, 0 to 2 Mg at 2.87 Å
   O: 2 Mo at 1.85–1.99 Å, 0 to 2 Mg at 2.24–2.29 Å

b) P-1, 225.4 Å³ per formula unit, relative energy 0 meV/atom; a = 3.877 Å, b = 7.287 Å, c = 8.279 Å, α = 82.3 °, β = 76.6 °, γ = 87.6 °
   Mg: 6 Br at 2.57–2.85 Å
   Mo: 4 O at 1.75–2.13 Å, 2 Br at 2.54–2.71 Å
   Br: 1 Mo at 2.54–2.71 Å, 1 to 2 Mg at 2.57–2.85 Å
   O: 2 Mo at 1.75–2.13 Å